Crystal structures (computed, from a machine-learned potential, ±0.05 eV per atom)

LiAlFeO4
Space group P4_322 (No. 95), 28 atoms in the conventional cell
Cell: a = 5.556 Å, c = 8.430 Å
Li ×4 at 0.5000 0.7342 0.0000; neighbours 6 O at 1.96–2.21 Å
Al ×4 at 0.7655 0.7655 0.6250; neighbours 4 O at 1.78 Å
Fe ×4 at 0.7298 0.0000 0.2500; neighbours 6 O at 1.81–2.08 Å
O ×8 at 0.5039 0.7670 0.2617; neighbours 1 Al at 1.78 Å, 1 Fe at 1.81 Å, 2 Li at 1.96–2.21 Å
O ×8 at 0.7653 0.9798 0.0042; neighbours 1 Al at 1.79 Å, 2 Fe at 1.91–2.08 Å, 1 Li at 2.01 Å
Volume 65.1 Å³ per formula unit, formation energy -15.80 eV per formula unit

Zn2H2CPO7
Space group P2_1/c (No. 14), 52 atoms in the conventional cell
Cell: a = 7.811 Å, b = 4.764 Å, c = 15.331 Å, β = 114.50 °
Zn ×4 at 0.9295 0.9819 0.1328; neighbours 5 O at 1.94–2.33 Å
Zn ×4 at 0.3955 0.9718 0.3056; neighbours 6 O at 1.99–2.27 Å
P ×4 at 0.1930 0.5249 0.1962; neighbours 4 O at 1.53–1.55 Å
H ×4 at 0.7151 0.0234 0.9617; neighbours 1 O at 0.98 Å
H ×4 at 0.8672 0.2591 0.9744; neighbours 1 O at 0.98 Å
C ×4 at 0.4333 0.1246 0.4930; neighbours 2 O at 1.25 Å, 1 C at 1.53 Å
O ×4 at 0.7968 0.3360 0.5062; neighbours 2 H at 0.98 Å, 1 Zn at 1.98 Å
O ×4 at 0.8107 0.7968 0.8028; neighbours 1 P at 1.53 Å, 2 Zn at 2.09–2.13 Å
O ×4 at 0.1610 0.8412 0.7803; neighbours 1 P at 1.55 Å, 2 Zn at 1.94–2.27 Å
O ×4 at 0.3870 0.8588 0.7109; neighbours 1 P at 1.54 Å, 2 Zn at 1.99–2.12 Å
O ×4 at 0.0396 0.8610 0.6034; neighbours 1 P at 1.53 Å, 1 Zn at 1.98 Å
O ×4 at 0.5686 0.7314 0.9329; neighbours 1 C at 1.25 Å, 1 Zn at 2.09 Å
O ×4 at 0.6617 0.7026 0.0917; neighbours 1 C at 1.26 Å, 2 Zn at 2.11–2.33 Å
Volume 129.8 Å³ per formula unit, formation energy -23.61 eV per formula unit

Li2Co2P2O9
Space group P-1 (No. 2), 15 atoms in the conventional cell
Cell: a = 4.869 Å, b = 7.409 Å, c = 8.344 Å, α = 102.58 °, β = 90.73 °, γ = 106.90 °
Li ×2 at 0.2804 0.4368 0.4030; neighbours 3 O at 1.84–1.88 Å
Co ×2 at 0.8265 0.7577 0.9908; neighbours 4 O at 1.73–1.93 Å
P ×2 at 0.7837 0.4527 0.2042; neighbours 4 O at 1.51–1.55 Å
O ×2 at 0.0617 0.3897 0.2037; neighbours 1 P at 1.55 Å, 1 Li at 1.87 Å, 1 Co at 1.93 Å
O ×2 at 0.4288 0.6930 0.9338; neighbours 1 P at 1.53 Å, 1 Co at 1.88 Å
O ×2 at 0.3287 0.5386 0.6274; neighbours 1 P at 1.51 Å, 2 Li at 1.84–1.88 Å
O ×1 at 0.0000 0.0000 0.0000; neighbours 2 Co at 1.73 Å
O ×2 at 0.8661 0.6564 0.1681; neighbours 1 P at 1.54 Å, 1 Co at 1.83 Å
Volume 280.2 Å³ per formula unit, formation energy -30.63 eV per formula unit

Sr8Nd2Fe5Mo5O30
Space group P2_1/c (No. 14), 100 atoms in the conventional cell
Cell: a = 5.551 Å, b = 5.552 Å, c = 39.577 Å, β = 98.03 °
Sr ×4 at 0.7545 0.5186 0.2496; neighbours 12 O at 2.50–3.31 Å
Sr ×4 at 0.9535 0.5123 0.4510; neighbours 12 O at 2.52–3.32 Å
Sr ×4 at 0.1563 0.5300 0.6499; neighbours 12 O at 2.51–3.17 Å
Sr ×4 at 0.5510 0.5088 0.0492; neighbours 12 O at 2.52–3.15 Å
Nd ×4 at 0.3510 0.5437 0.8501; neighbours 12 O at 2.38–3.22 Å
Fe ×4 at 0.1003 0.4946 0.0997; neighbours 6 O at 1.98–2.06 Å
Fe ×4 at 0.7035 0.9932 0.2004; neighbours 6 O at 2.00–2.05 Å
Fe ×2 at 0.5000 0.0000 0.0000; neighbours 6 O at 2.00–2.05 Å
Mo ×4 at 0.2002 0.4958 0.2001; neighbours 6 O at 1.94–2.00 Å
Mo ×4 at 0.3943 0.4927 0.4002; neighbours 6 O at 1.91–1.98 Å
Mo ×2 at 0.0000 0.5000 0.0000; neighbours 6 O at 1.94–1.96 Å
O ×4 at 0.3040 0.4892 0.2492; neighbours 1 Mo at 1.95 Å, 1 Fe at 2.00 Å, 4 Sr at 2.50–3.06 Å
O ×4 at 0.4971 0.4878 0.4483; neighbours 1 Mo at 1.91 Å, 1 Fe at 2.05 Å, 4 Sr at 2.52–3.04 Å
O ×4 at 0.7055 0.4820 0.6494; neighbours 1 Mo at 1.97 Å, 1 Fe at 2.03 Å, 2 Nd at 2.45–3.13 Å, 2 Sr at 2.51–3.06 Å
O ×4 at 0.9231 0.5011 0.8495; neighbours 1 Mo at 1.99 Å, 1 Fe at 2.03 Å, 2 Nd at 2.38–3.19 Å, 2 Sr at 2.65–2.97 Å
O ×4 at 0.0966 0.4996 0.0496; neighbours 1 Mo at 1.96 Å, 1 Fe at 1.98 Å, 4 Sr at 2.52–3.03 Å
O ×4 at 0.1908 0.7766 0.4044; neighbours 1 Mo at 1.96 Å, 1 Fe at 2.01 Å, 3 Sr at 2.52–3.17 Å, 1 Nd at 2.64 Å
O ×4 at 0.5831 0.7721 0.8071; neighbours 1 Mo at 1.96 Å, 1 Fe at 2.05 Å, 3 Sr at 2.52–3.16 Å, 1 Nd at 2.60 Å
O ×4 at 0.4054 0.7905 0.6084; neighbours 1 Mo at 1.98 Å, 1 Fe at 2.06 Å, 1 Nd at 2.43 Å, 3 Sr at 2.71–3.32 Å
O ×4 at 0.9946 0.7715 0.2052; neighbours 1 Mo at 1.94 Å, 1 Fe at 2.02 Å, 3 Sr at 2.52–2.73 Å, 1 Nd at 3.22 Å
O ×4 at 0.7677 0.7557 0.0042; neighbours 1 Mo at 1.94 Å, 1 Fe at 2.00 Å, 4 Sr at 2.61–2.95 Å
O ×4 at 0.0717 0.7802 0.2952; neighbours 1 Mo at 1.95 Å, 1 Fe at 2.02 Å, 3 Sr at 2.51–3.17 Å, 1 Nd at 2.67 Å
O ×4 at 0.6614 0.7833 0.8935; neighbours 1 Mo at 1.98 Å, 1 Fe at 2.03 Å, 3 Sr at 2.52–3.15 Å, 1 Nd at 2.62 Å
O ×4 at 0.2494 0.7633 0.4950; neighbours 1 Mo at 1.94 Å, 1 Fe at 2.01 Å, 4 Sr at 2.59–2.98 Å
O ×4 at 0.4785 0.7959 0.6917; neighbours 1 Mo at 2.00 Å, 1 Fe at 2.03 Å, 1 Nd at 2.44 Å, 3 Sr at 2.70–3.31 Å
O ×4 at 0.8761 0.7826 0.0957; neighbours 1 Mo at 1.93 Å, 1 Fe at 2.02 Å, 3 Sr at 2.53–2.83 Å, 1 Nd at 3.20 Å
Volume 603.9 Å³ per formula unit, formation energy -131.40 eV per formula unit

CaNb2P6O21
Space group C2/m (No. 12), 120 atoms in the conventional cell
Cell: a = 13.259 Å, b = 10.588 Å, c = 12.337 Å, β = 96.09 °
Ca ×4 at 0.7243 0.5000 0.1381; neighbours 6 O at 2.27–2.40 Å
Nb ×4 at 0.7865 0.5000 0.8205; neighbours 6 O at 1.72–2.19 Å
Nb ×4 at 0.0000 0.2449 0.5000; neighbours 6 O at 1.92–1.97 Å
P ×8 at 0.9397 0.7367 0.8973; neighbours 4 O at 1.46–1.59 Å
P ×4 at 0.6400 0.5000 0.4091; neighbours 4 O at 1.47–1.59 Å
P ×4 at 0.8426 0.5000 0.5420; neighbours 4 O at 1.47–1.58 Å
P ×8 at 0.1097 0.2398 0.7677; neighbours 4 O at 1.46–1.59 Å
O ×8 at 0.0558 0.2396 0.6497; neighbours 1 P at 1.55 Å, 1 Nb at 1.92 Å
O ×8 at 0.0237 0.8067 0.8388; neighbours 2 P at 1.57 Å
O ×8 at 0.9008 0.1163 0.5343; neighbours 1 P at 1.54 Å, 1 Nb at 1.97 Å
O ×4 at 0.2226 0.5000 0.0416; neighbours 1 Nb at 1.72 Å, 1 Ca at 2.40 Å
O ×8 at 0.8988 0.3692 0.8232; neighbours 1 P at 1.51 Å, 1 Nb at 2.03 Å
O ×8 at 0.1317 0.1697 0.0683; neighbours 1 P at 1.46 Å, 1 Ca at 2.29 Å
O ×8 at 0.0947 0.3815 0.4730; neighbours 1 P at 1.53 Å, 1 Nb at 1.97 Å
O ×8 at 0.1493 0.6355 0.8011; neighbours 1 P at 1.46 Å, 1 Ca at 2.27 Å
O ×4 at 0.7955 0.5000 0.6447; neighbours 1 P at 1.47 Å, 1 Nb at 2.19 Å
O ×4 at 0.6246 0.5000 0.2894; neighbours 1 P at 1.47 Å, 1 Ca at 2.40 Å
O ×8 at 0.3153 0.6322 0.2233; neighbours 1 P at 1.51 Å, 1 Nb at 1.98 Å
O ×4 at 0.0000 0.6693 0.0000; neighbours 2 P at 1.59 Å
O ×4 at 0.7595 0.5000 0.4406; neighbours 2 P at 1.58 Å
Volume 430.6 Å³ per formula unit, formation energy -79.99 eV per formula unit

Fe2O3F
Space group Amm2 (No. 38), 48 atoms in the conventional cell
Cell: a = 11.571 Å, b = 6.318 Å, c = 6.738 Å
Fe ×4 at 0.3730 0.0000 0.9979; neighbours 4 O at 1.90–1.94 Å, 2 F at 2.00 Å
Fe ×4 at 0.8753 0.0000 0.9819; neighbours 4 O at 1.86–1.98 Å, 2 F at 2.02–2.04 Å
Fe ×2 at 0.0000 0.0000 0.5216; neighbours 5 O at 1.87–1.92 Å, 1 F at 2.20 Å
Fe ×2 at 0.5000 0.0000 0.4609; neighbours 5 O at 1.91–1.96 Å, 1 F at 2.24 Å
Fe ×4 at 0.2501 0.0000 0.5254; neighbours 5 O at 1.85–1.92 Å, 1 F at 2.21 Å
O ×2 at 0.0000 0.0000 0.8070; neighbours 3 Fe at 1.86–1.92 Å
O ×4 at 0.2512 0.0000 0.8098; neighbours 3 Fe at 1.87–1.92 Å
O ×8 at 0.6311 0.8072 0.4978; neighbours 3 Fe at 1.85–1.96 Å
O ×8 at 0.8758 0.8120 0.5066; neighbours 3 Fe at 1.87–1.98 Å
O ×2 at 0.5000 0.0000 0.1775; neighbours 3 Fe at 1.90 Å
F ×2 at 0.5000 0.0000 0.7935; neighbours 3 Fe at 2.01–2.24 Å
F ×4 at 0.7546 0.0000 0.1981; neighbours 3 Fe at 2.00–2.21 Å
F ×2 at 0.0000 0.0000 0.1957; neighbours 3 Fe at 2.04–2.20 Å
Volume 61.6 Å³ per formula unit, formation energy -9.92 eV per formula unit